# Crystal structure (calculated, machine-learned potential, ±0.7 kcal/mol per atom)

### ErClO
Space group P4/nmm (No. 129), 6 atoms in the conventional cell, origin choice 2
Cell: a = 3.850 Å, c = 6.541 Å
Er ×2 at 0.2500 0.2500 0.1699
Cl ×2 at 0.2500 0.2500 0.6278
O ×2 at 0.2500 0.7500 0.0000
Volume 48.5 Å³ per formula unit, formation energy -239 kcal/mol